## Relaxed crystal structures (computed, ±0.03 eV per atom)

MoN3O3F3
Space group P1 (No. 1), 10 atoms in the conventional cell
Cell: a = 5.384 Å, b = 5.835 Å, c = 6.640 Å, α = 111.49 °, β = 106.48 °, γ = 92.98 °
Mo ×1 at 0.8590 0.0457 0.9091; neighbours 2 O at 1.69 Å, 3 F at 1.90–1.93 Å
N ×1 at 0.5907 0.6917 0.2081; neighbours 1 O at 1.07 Å
N ×1 at 0.1010 0.4779 0.6088; neighbours 1 N at 1.10 Å
N ×1 at 0.2183 0.4726 0.4967; neighbours 1 N at 1.10 Å
O ×1 at 0.7281 0.9182 0.6186; neighbours 1 Mo at 1.70 Å
O ×1 at 0.7588 0.3225 0.0141; neighbours 1 Mo at 1.69 Å
O ×1 at 0.3859 0.6278 0.1643; neighbours 1 N at 1.07 Å
F ×1 at 0.1934 0.1811 0.9214; neighbours 1 Mo at 1.90 Å
F ×1 at 0.5911 0.8487 0.9482; neighbours 1 Mo at 1.93 Å
F ×1 at 0.0739 0.9139 0.1105; neighbours 1 Mo at 1.92 Å
Volume 183.3 Å³ per formula unit, formation energy -12.69 eV per formula unit

NaMoF6
Space group I4/mmm (No. 139), 16 atoms in the conventional cell
Cell: a = 5.830 Å, c = 8.290 Å
Na ×2 at 0.0000 0.0000 0.5000; neighbours 6 F at 2.23–2.31 Å
Mo ×2 at 0.0000 0.0000 0.0000; neighbours 6 F at 1.84–1.89 Å
F ×8 at 0.2294 0.2294 0.0000; neighbours 1 Mo at 1.89 Å, 1 Na at 2.23 Å
F ×4 at 0.5000 0.5000 0.2785; neighbours 1 Mo at 1.84 Å, 1 Na at 2.31 Å
Volume 140.9 Å³ per formula unit, formation energy -21.24 eV per formula unit
Same arrangement of atoms: CuZrF6, CrNbF6

Na3MoO3F3
Space group R3 (No. 146), 30 atoms in the conventional cell
Cell: a = 5.577 Å, c = 14.530 Å
Na ×3 at 0.3333 0.6667 0.8920; neighbours 3 F at 2.31 Å, 3 O at 2.35 Å
Na ×3 at 0.6667 0.3333 0.8413; neighbours 3 F at 2.23 Å, 3 O at 2.44 Å
Na ×3 at 0.0000 0.0000 0.7300; neighbours 3 F at 2.24 Å, 3 O at 2.48 Å
Mo ×3 at 0.3333 0.6667 0.6671; neighbours 3 O at 1.75 Å, 3 F at 2.12 Å
O ×9 at 0.9564 0.2601 0.9501; neighbours 1 Mo at 1.75 Å, 3 Na at 2.35–2.48 Å
F ×9 at 0.3574 0.4119 0.7705; neighbours 1 Mo at 2.12 Å, 3 Na at 2.23–2.31 Å
Volume 130.5 Å³ per formula unit, formation energy -25.93 eV per formula unit

NaMoO3F
Space group P2_1/m (No. 11), 12 atoms in the conventional cell
Cell: a = 6.452 Å, b = 3.696 Å, c = 7.093 Å, β = 110.21 °
Na ×2 at 0.9143 0.2500 0.7988; neighbours 3 F at 2.26–2.29 Å, 3 O at 2.33–2.49 Å
Mo ×2 at 0.6024 0.2500 0.2153; neighbours 5 O at 1.70–2.31 Å, 1 F at 2.13 Å
O ×2 at 0.3600 0.2500 0.2630; neighbours 1 Mo at 1.71 Å, 2 Na at 2.49 Å
O ×2 at 0.7952 0.2500 0.4492; neighbours 1 Mo at 1.70 Å, 1 Na at 2.33 Å
O ×2 at 0.4090 0.2500 0.8731; neighbours 3 Mo at 1.94–2.31 Å
F ×2 at 0.8656 0.2500 0.0989; neighbours 1 Mo at 2.13 Å, 3 Na at 2.26–2.29 Å
Volume 79.4 Å³ per formula unit, formation energy -13.93 eV per formula unit